Crystal structures (calculated, machine-learned potential, ±0.05 eV per atom)

TbNi4P2
Space group P4_2/mnm (No. 136), 14 atoms in the conventional cell
Cell: a = 7.086 Å, c = 3.587 Å
Tb ×2; neighbours 6 P at 2.80–2.84 Å, 12 Ni at 3.05–3.16 Å, 2 Tb at 3.59 Å
Ni ×8; neighbours 3 P at 2.30–2.32 Å, 6 Ni at 2.53–2.60 Å, 3 Tb at 3.05–3.16 Å
P ×4; neighbours 6 Ni at 2.30–2.32 Å, 3 Tb at 2.80–2.84 Å
Volume 90.1 Å³ per formula unit, formation energy -6.14 eV per formula unit

---

Tb15Ni28P21
Space group P6_3/m (No. 176), 128 atoms in the conventional cell
Cell: a = 23.948 Å, c = 3.804 Å
Tb ×6; neighbours 7 P at 2.91–3.62 Å, 8 Ni at 2.94–3.09 Å, 6 Tb at 3.80–3.93 Å
Tb ×6; neighbours 7 P at 2.92–3.61 Å, 8 Ni at 2.94–3.05 Å, 6 Tb at 3.80–3.91 Å
Tb ×6; neighbours 6 P at 2.94 Å, 6 Ni at 2.94 Å, 8 Tb at 3.80–3.91 Å
Tb ×6; neighbours 8 P at 2.89–3.67 Å, 10 Ni at 2.95–3.30 Å, 4 Tb at 3.80–3.90 Å
Tb ×6; neighbours 7 P at 2.92–3.61 Å, 8 Ni at 2.94–3.05 Å, 6 Tb at 3.80–3.93 Å
Ni ×6; neighbours 3 P at 2.21–2.24 Å, 6 Tb at 2.94–2.96 Å
Ni ×6; neighbours 4 P at 2.30–2.33 Å, 4 Ni at 2.67–2.73 Å, 4 Tb at 3.01–3.09 Å
Ni ×6; neighbours 4 P at 2.29–2.33 Å, 4 Ni at 2.72 Å, 4 Tb at 3.01–3.05 Å
Ni ×6; neighbours 3 P at 2.21–2.24 Å, 6 Tb at 2.94 Å
Ni ×6; neighbours 3 P at 2.21–2.24 Å, 6 Tb at 2.94 Å
Ni ×6; neighbours 4 P at 2.29–2.32 Å, 4 Ni at 2.71 Å, 4 Tb at 3.01–3.05 Å
Ni ×6; neighbours 4 P at 2.24–2.34 Å, 5 Ni at 2.49–2.77 Å, 3 Tb at 3.00–3.04 Å
Ni ×6; neighbours 3 P at 2.19–2.44 Å, 7 Ni at 2.49–2.77 Å, 1 Tb at 3.30 Å
Ni ×2; neighbours 3 P at 2.24 Å, 6 Tb at 2.94 Å
Ni ×6; neighbours 4 P at 2.29–2.32 Å, 4 Ni at 2.72–2.73 Å, 4 Tb at 3.02–3.06 Å
P ×6; neighbours 5 Ni at 2.21–2.32 Å, 5 Tb at 2.91–3.61 Å
P ×6; neighbours 5 Ni at 2.21–2.32 Å, 5 Tb at 2.92–3.61 Å
P ×6; neighbours 5 Ni at 2.21–2.30 Å, 5 Tb at 2.91–3.63 Å
P ×6; neighbours 7 Ni at 2.19–2.44 Å, 3 Tb at 2.89–3.67 Å
P ×6; neighbours 3 Ni at 2.24 Å, 6 Tb at 2.94–2.96 Å
P ×6; neighbours 3 Ni at 2.24 Å, 6 Tb at 2.94–2.96 Å
P ×6; neighbours 5 Ni at 2.21–2.33 Å, 5 Tb at 2.92–3.62 Å
Volume 944.7 Å³ per formula unit, formation energy -72.44 eV per formula unit

---

TbNi2P2
Space group I4/mmm (No. 139), 10 atoms in the conventional cell
Cell: a = 3.867 Å, c = 9.320 Å
Tb ×2; neighbours 10 P at 2.96–3.52 Å, 8 Ni at 3.03 Å, 4 Tb at 3.87 Å
Ni ×4; neighbours 4 P at 2.27 Å, 4 Ni at 2.73 Å, 4 Tb at 3.03 Å
P ×4; neighbours 4 Ni at 2.27 Å, 1 P at 2.29 Å, 5 Tb at 2.96–3.52 Å
Volume 69.7 Å³ per formula unit, formation energy -5.44 eV per formula unit

---

TbNiP
Space group P6_3/mmc (No. 194), 12 atoms in the conventional cell
Cell: a = 3.908 Å, c = 15.252 Å
Tb ×2; neighbours 6 Ni at 2.92 Å, 6 P at 2.98 Å, 8 Tb at 3.81–3.91 Å
Tb ×2; neighbours 6 P at 2.93 Å, 6 Ni at 2.99 Å, 8 Tb at 3.81–3.91 Å
Ni ×4; neighbours 3 P at 2.26 Å, 6 Tb at 2.92–2.99 Å
P ×4; neighbours 3 Ni at 2.26 Å, 6 Tb at 2.93–2.98 Å
Volume 50.4 Å³ per formula unit, formation energy -3.91 eV per formula unit

---

Ti2NiP5
Space group Pnma (No. 62), 32 atoms in the conventional cell
Cell: a = 11.099 Å, b = 3.316 Å, c = 12.375 Å
Ti ×4; neighbours 7 P at 2.48–2.60 Å, 2 Ni at 2.86–3.03 Å, 4 Ti at 3.29–3.43 Å
Ti ×4; neighbours 8 P at 2.50–2.70 Å, 1 Ni at 2.84 Å, 4 Ti at 3.29–3.43 Å
Ni ×4; neighbours 5 P at 2.16–2.31 Å, 3 Ti at 2.84–3.03 Å
P ×4; neighbours 4 P at 2.40–2.54 Å, 4 Ti at 2.48–2.59 Å
P ×4; neighbours 2 Ni at 2.25 Å, 4 Ti at 2.50 Å
P ×4; neighbours 2 Ni at 2.31 Å, 2 P at 2.54 Å, 3 Ti at 2.60–2.70 Å
P ×4; neighbours 1 P at 2.18 Å, 4 Ti at 2.52–2.56 Å
P ×4; neighbours 1 Ni at 2.16 Å, 3 P at 2.18–2.20 Å
Volume 113.9 Å³ per formula unit, formation energy -6.37 eV per formula unit

---

TiNiP
Space group Pnma (No. 62), 12 atoms in the conventional cell
Cell: a = 6.040 Å, b = 3.558 Å, c = 6.915 Å
Ti ×4; neighbours 5 P at 2.53–2.58 Å, 6 Ni at 2.74–2.82 Å, 6 Ti at 3.02–3.56 Å
Ni ×4; neighbours 4 P at 2.26–2.32 Å, 2 Ni at 2.66 Å, 6 Ti at 2.74–2.82 Å
P ×4; neighbours 4 Ni at 2.26–2.32 Å, 5 Ti at 2.53–2.58 Å
Volume 37.2 Å³ per formula unit, formation energy -3.33 eV per formula unit

---

TmNi4P2
Space group P4_2/mnm (No. 136), 14 atoms in the conventional cell
Cell: a = 7.038 Å, c = 3.567 Å
Tm ×2; neighbours 6 P at 2.79–2.82 Å, 12 Ni at 3.02–3.15 Å, 2 Tm at 3.57 Å
Ni ×8; neighbours 3 P at 2.29 Å, 6 Ni at 2.50–2.60 Å, 3 Tm at 3.02–3.15 Å
P ×4; neighbours 6 Ni at 2.29 Å, 3 Tm at 2.79–2.82 Å
Volume 88.3 Å³ per formula unit, formation energy -6.20 eV per formula unit

---

Tm2Ni12P7
Space group P-6 (No. 174), 21 atoms in the conventional cell
Cell: a = 9.016 Å, c = 3.624 Å
Tm ×1; neighbours 6 P at 2.82 Å, 12 Ni at 2.93–3.52 Å, 2 Tm at 3.62 Å
Tm ×1; neighbours 6 P at 2.83 Å, 12 Ni at 2.98–3.19 Å, 2 Tm at 3.62 Å
Ni ×3; neighbours 4 P at 2.22–2.32 Å, 5 Ni at 2.50–2.80 Å, 3 Tm at 2.93–3.19 Å
Ni ×3; neighbours 4 P at 2.15–2.29 Å, 7 Ni at 2.50–2.68 Å, 1 Tm at 3.06 Å
Ni ×3; neighbours 4 P at 2.24–2.32 Å, 5 Ni at 2.58–2.64 Å, 3 Tm at 2.98–3.10 Å
Ni ×3; neighbours 5 P at 2.31–2.53 Å, 9 Ni at 2.64–2.93 Å, 1 Tm at 3.52 Å
P ×1; neighbours 9 Ni at 2.15–2.48 Å
P ×3; neighbours 7 Ni at 2.22–2.53 Å, 2 Tm at 2.82 Å
P ×3; neighbours 7 Ni at 2.24–2.32 Å, 2 Tm at 2.83 Å
Volume 255.1 Å³ per formula unit, formation energy -17.25 eV per formula unit


Crystal structure (±1.5 kcal/mol per atom)

### U2Ni12P7
Space group P-6 (No. 174), 21 atoms in the conventional cell
Cell: a = 9.064 Å, c = 3.650 Å
U ×1 at 0.6667 0.3333 0.5000; neighbours 9 P at 2.86–3.77 Å, 12 Ni at 3.03–3.18 Å, 2 U at 3.65 Å
U ×1 at 0.0000 0.0000 0.0000; neighbours 9 P at 2.85–3.77 Å, 12 Ni at 2.97–3.55 Å, 2 U at 3.65 Å
Ni ×3 at 0.7657 0.7226 0.5000; neighbours 4 P at 2.26–2.31 Å, 5 Ni at 2.49–2.83 Å, 3 U at 2.97–3.18 Å
Ni ×3 at 0.4863 0.9401 0.5000; neighbours 4 P at 2.15–2.31 Å, 7 Ni at 2.49–2.69 Å, 1 U at 3.09 Å
Ni ×3 at 0.7184 0.0965 0.0000; neighbours 4 P at 2.28–2.36 Å, 5 Ni at 2.60–2.64 Å, 3 U at 3.03–3.08 Å
Ni ×3 at 0.5482 0.7598 0.0000; neighbours 5 P at 2.30–2.54 Å, 9 Ni at 2.64–2.93 Å, 1 U at 3.55 Å
P ×3 at 0.7398 0.9584 0.5000; neighbours 7 Ni at 2.22–2.54 Å, 3 U at 2.85–3.77 Å
P ×3 at 0.4469 0.0720 0.0000; neighbours 7 Ni at 2.28–2.36 Å, 3 U at 2.86–3.77 Å
P ×1 at 0.3333 0.6667 0.5000; neighbours 9 Ni at 2.15–2.49 Å
Volume 259.7 Å³ per formula unit, formation energy -363 kcal/mol